Crystal structures of Mg16HSi8O32 (computed, ±7 meV/atom)

a) P1, 540.4 Å³ per formula unit, energy above the lowest 65 meV/atom; a = 5.705 Å, b = 8.276 Å, c = 11.446 Å, α = 90.3 °, β = 90.1 °, γ = 90.3 °
   Mg: 6 O at 1.97–2.39 Å
   Si: 4 O at 1.61–1.73 Å
   H: 1 O at 1.00 Å
   O: 0 to 2 Si at 1.61–1.73 Å, 1 to 5 Mg at 1.97–2.39 Å, 0 to 1 H at 1.00 Å
b) Pm, 574.6 Å³ per formula unit, energy above the lowest 0 meV/atom; a = 9.479 Å, b = 5.964 Å, c = 10.164 Å, β = 90.0 °
   Mg: 6 O at 2.03–2.23 Å
   Si: 4 O at 1.61–1.66 Å
   O: 1 Si at 1.61–1.66 Å, 3 Mg at 2.03–2.23 Å
c) P1, 528.3 Å³ per formula unit, energy above the lowest 82 meV/atom; a = 8.073 Å, b = 8.081 Å, c = 8.098 Å, α = 89.5 °, β = 89.8 °, γ = 89.8 °
   Mg: 6 O at 1.94–2.35 Å
   Si: 4 O at 1.63–1.75 Å
   H: 1 O at 1.00 Å
   O: 1 Si at 1.63–1.75 Å, 3 Mg at 1.94–2.35 Å, 0 to 1 H at 1.00 Å
d) P1, 580.9 Å³ per formula unit, energy above the lowest 26 meV/atom; a = 5.989 Å, b = 9.527 Å, c = 10.182 Å, α = 89.6 °, β = 89.8 °, γ = 89.8 °
   Mg: 6 O at 1.96–2.32 Å
   Si: 4 O at 1.59–1.77 Å
   H: 1 O at 0.99 Å
   O: 1 Si at 1.59–1.77 Å, 3 Mg at 1.96–2.32 Å, 0 to 1 H at 0.99 Å

* * *

Crystal structures of Mg3H4Si2O9 (±3 kcal/mol)

a) P31m, 176.0 Å³ per formula unit, energy above the lowest 0.1 kcal/mol
   Mg: 6 O at 2.01–2.12 Å
   Si: 4 O at 1.59–1.64 Å
   H: 1 O at 0.96 Å
   H: 1 O at 0.96 Å
   O: 1 H at 0.96 Å, 3 Mg at 2.08 Å
   O: 1 Si at 1.59 Å, 3 Mg at 2.12 Å
   O: 2 Si at 1.64 Å
   O: 1 H at 0.96 Å, 3 Mg at 2.01 Å
b) P6_3cm, 176.0 Å³ per formula unit, energy above the lowest 0.0 kcal/mol
   Mg: 6 O at 2.01–2.12 Å
   Si: 4 O at 1.59–1.64 Å
   H: 1 O at 0.96 Å
   H: 1 O at 0.96 Å
   O: 1 H at 0.96 Å, 3 Mg at 2.08 Å
   O: 1 Si at 1.59 Å, 3 Mg at 2.12 Å
   O: 2 Si at 1.64 Å
   O: 1 H at 0.96 Å, 3 Mg at 2.01 Å

* * *

Crystal structures of MgH6SiO6 (±7 meV/atom)

A) P2_1, 95.3 Å³ per formula unit, energy above the lowest 0 meV/atom; a = 5.079 Å, b = 5.152 Å, c = 7.287 Å, β = 90.0 °
   Mg: 6 O at 2.05–2.12 Å
   Si: 6 O at 1.77–1.81 Å
   H: 1 O at 0.97 Å
   O: 1 H at 0.97 Å, 1 Si at 1.77–1.81 Å, 1 Mg at 2.05–2.12 Å

B) P2_1, 95.9 Å³ per formula unit, energy above the lowest 9 meV/atom; a = 5.062 Å, b = 5.190 Å, c = 7.304 Å, β = 90.0 °
   Mg: 6 O at 2.06–2.10 Å
   Si: 6 O at 1.77–1.81 Å
   H: 1 O at 0.97 Å
   O: 1 H at 0.97 Å, 1 Si at 1.77–1.81 Å, 1 Mg at 2.06–2.10 Å

* * *

Si hydrides (±0.05 eV per atom of the compound)

| compound | H per Si | formation energy per Si (eV) | formation energy per H (eV) |
| --- | --- | --- | --- |
| SiH4 | 4.00 | 0.00 | 0.00 |
| SiH8 | 8.00 | -0.03 | 0.00 |

* * *

Crystal structures of H2Si2O3 (±5 kJ/mol)

a) R-3, 87.2 Å³ per formula unit, energy above the lowest 0.0 kJ/mol
   Si: 1 H at 1.45 Å, 3 O at 1.62 Å
   H: 1 Si at 1.45 Å
   O: 2 Si at 1.62 Å
b) P1, 87.6 Å³ per formula unit, energy above the lowest 263.4 kJ/mol
   Si: 1 to 3 O at 1.59–2.10 Å, 0 to 2 Si at 2.31–2.41 Å, 0 to 1 H at 1.44–1.47 Å
   H: 0 to 1 O at 0.96–1.01 Å, 0 to 1 Si at 1.44–1.47 Å
   O: 0 to 2 H at 0.96–1.01 Å, 1 to 3 Si at 1.59–2.10 Å
c) P1, 95.2 Å³ per formula unit, energy above the lowest 318.4 kJ/mol
   Si: 1 to 3 O at 1.58–1.96 Å, 0 to 3 Si at 2.24–2.49 Å, 0 to 1 H at 1.45 Å
   H: 0 to 1 O at 0.96–1.05 Å, 0 to 1 Si at 1.45 Å
   O: 0 to 2 H at 0.96–1.05 Å, 1 to 2 Si at 1.58–1.96 Å
d) Cc, 80.3 Å³ per formula unit, energy above the lowest 277.8 kJ/mol
   Si: 1 to 3 O at 1.58–1.86 Å, 0 to 2 Si at 2.42–2.62 Å, 0 to 1 H at 1.44–1.46 Å
   H: 0 to 1 O at 0.97–1.01 Å, 0 to 1 Si at 1.44–1.46 Å
   O: 1 to 2 Si at 1.58–1.86 Å, 0 to 1 H at 0.97–1.01 Å
e) P1, 93.1 Å³ per formula unit, energy above the lowest 401.8 kJ/mol
   Si: 2 to 3 O at 1.60–2.03 Å, 0 to 2 Si at 2.36–2.49 Å, 0 to 1 H at 1.45 Å
   H: 0 to 1 O at 0.96–1.03 Å, 0 to 1 Si at 1.45 Å
   O: 0 to 2 H at 0.96–1.03 Å, 1 to 2 Si at 1.60–2.03 Å
f) P1, 87.2 Å³ per formula unit, energy above the lowest 423.7 kJ/mol
   Si: 2 to 3 O at 1.59–1.96 Å, 0 to 1 Si at 2.65 Å, 0 to 1 H at 1.46 Å
   H: 0 to 1 O at 0.97–1.01 Å, 0 to 1 Si at 1.46 Å
   O: 0 to 1 H at 0.97–1.01 Å, 1 to 2 Si at 1.59–1.96 Å

* * *

Relaxed crystal structures (±0.15 kcal/mol per atom)

### He
Space group Fm-3m (No. 225), 4 atoms in the conventional cell
Cell: a = 4.015 Å
He ×4 at 0.0000 0.0000 0.0000
Volume 16.2 Å³ per formula unit, formation energy 0 kcal/mol

### He
Space group P6_3/mmc (No. 194), 2 atoms in the conventional cell
Cell: a = 2.852 Å, c = 4.638 Å
He ×2 at 0.6667 0.3333 0.7500
Volume 16.3 Å³ per formula unit, formation energy 0 kcal/mol

* * *

Crystal structures of HeSiO2 (±7 meV/atom)

a) R-3c, 48.6 Å³ per formula unit, relative energy 0 meV/atom; a = 5.124 Å, c = 25.637 Å
   He (0.667, 0.333, 0.015): no near neighbours
   Si (0.667, 0.333, 0.271): 4 O at 1.60 Å
   O (0.667, 0.333, 0.333): 2 Si at 1.60 Å
   O (0.560, 0.560, 0.250): 2 Si at 1.60 Å

b) R-3c, 48.5 Å³ per formula unit, relative energy 0 meV/atom; a = 5.118 Å, c = 25.633 Å
   He (0.000, 0.000, 0.681): no near neighbours
   Si (0.333, 0.667, 0.604): 4 O at 1.60 Å
   O (0.333, 0.667, 0.667): 2 Si at 1.61 Å
   O (0.227, 0.333, 0.583): 2 Si at 1.60 Å

* * *

Isostructural A3Hf, A = Ce, Pr, Nd and Sm, Pm-3m (No. 221) (±5 kJ/mol per atom)

compound,a (Å),formation energy (kJ/mol)
Ce3Hf,4.820,47
Pr3Hf,4.924,66
Nd3Hf,4.900,63
Sm3Hf,4.861,60

* * *

Isostructural X3Hf, X = Ce, Pr, Nd, Pm and Sm, I4/mmm (No. 139) (±1.2 kcal/mol per atom)

compound: Ce3Hf, Pr3Hf, Nd3Hf, Pm3Hf, Sm3Hf
a (Å): 4.757, 4.932, 4.911, 4.888, 4.873
c (Å): 9.705, 9.784, 9.743, 9.710, 9.665
volume per formula unit (Å³): 109.8, 119.0, 117.5, 116.0, 114.8
shortest distance from X (Å): 3.36, 3.47, 3.46, 3.44, 3.43
energy of formation (kcal/mol): 10, 16, 15, 14, 14

* * *

Isostructural HfZ2, Z = V, Fe, Co and Ni, Fd-3m (No. 227) (±5 kJ/mol per atom)

compound: HfV2, HfFe2, HfCo2, HfNi2
a (Å): 7.342, 7.010, 6.883, 6.893
volume per formula unit (Å³): 49.5, 43.1, 40.8, 40.9
shortest distance from Z (Å): 2.60, 2.48, 2.43, 2.44
formation energy from the elements (kJ/mol): 8, -93, -109, -139